## Crystal structure (calculated, machine-learned potential, ±0.03 eV per atom)

Li2VSi7O16
Space group P1 (No. 1), 26 atoms in the conventional cell
Cell: a = 7.163 Å, b = 7.477 Å, c = 7.576 Å, α = 116.43 °, β = 106.98 °, γ = 99.95 °
Li ×1 at 0.3411 0.6102 0.7575; neighbours 4 O at 1.90–2.31 Å
Li ×1 at 0.6987 0.2928 0.4381; neighbours 4 O at 1.86–2.15 Å
V ×1 at 0.8504 0.6335 0.8483; neighbours 5 O at 2.02–2.68 Å
Si ×1 at 0.8585 0.7985 0.5519; neighbours 4 O at 1.57–1.64 Å
Si ×1 at 0.2905 0.1473 0.8016; neighbours 4 O at 1.60–1.65 Å
Si ×1 at 0.2745 0.8034 0.1625; neighbours 4 O at 1.58–1.64 Å
Si ×1 at 0.6971 0.8855 0.1951; neighbours 4 O at 1.58–1.65 Å
Si ×1 at 0.7282 0.1863 0.8168; neighbours 4 O at 1.58–1.64 Å
Si ×1 at 0.1726 0.4190 0.1830; neighbours 4 O at 1.60–1.65 Å
Si ×1 at 0.1268 0.1788 0.4017; neighbours 4 O at 1.61 Å
O ×1 at 0.1652 0.6507 0.9081; neighbours 1 Si at 1.58 Å, 1 Li at 1.91 Å, 1 V at 2.13 Å
O ×1 at 0.1136 0.9145 0.6661; neighbours 2 Si at 1.60–1.64 Å
O ×1 at 0.6308 0.7457 0.9433; neighbours 1 Si at 1.58 Å, 1 Li at 1.90 Å, 1 V at 2.07 Å
O ×1 at 0.7679 0.9670 0.6919; neighbours 2 Si at 1.61 Å
O ×1 at 0.2743 0.6724 0.2864; neighbours 2 Si at 1.61–1.63 Å
O ×1 at 0.2487 0.2555 0.6530; neighbours 2 Si at 1.61–1.65 Å, 1 Li at 2.31 Å
O ×1 at 0.7944 0.5840 0.5472; neighbours 1 Si at 1.57 Å, 1 Li at 1.86 Å, 1 V at 2.04 Å
O ×1 at 0.5105 0.9596 0.2521; neighbours 2 Si at 1.62 Å, 1 Li at 2.15 Å
O ×1 at 0.5174 0.1291 0.8540; neighbours 2 Si at 1.60–1.64 Å
O ×1 at 0.2266 0.3815 0.3878; neighbours 2 Si at 1.62–1.65 Å, 1 Li at 2.31 Å
O ×1 at 0.7124 0.3138 0.6974; neighbours 1 Si at 1.58 Å, 1 Li at 1.87 Å, 1 V at 2.02 Å
O ×1 at 0.7779 0.7594 0.3093; neighbours 2 Si at 1.61 Å
O ×1 at 0.1431 0.9615 0.2326; neighbours 2 Si at 1.61–1.64 Å, 1 V at 2.68 Å
O ×1 at 0.2773 0.2930 0.0281; neighbours 2 Si at 1.61 Å
O ×1 at 0.9234 0.3318 0.0580; neighbours 2 Si at 1.60–1.64 Å
O ×1 at 0.8781 0.1252 0.3281; neighbours 2 Si at 1.62–1.65 Å, 1 Li at 2.04 Å
Volume 325.1 Å³ per formula unit, formation energy -76.52 eV per formula unit